Crystal structures (calculated, ±0.05 eV per atom)

### Li2FeF4
Space group I4_1/amd (No. 141), 112 atoms in the conventional cell, origin choice 2
Cell: a = 11.986 Å, c = 8.190 Å
Li ×16 at 0.7500 0.8949 0.7500
Li ×16 at 0.6302 0.8802 0.3750
Fe ×16 at 0.5000 0.6158 0.7278
F ×32 at 0.7544 0.8773 0.5142
F ×16 at 0.5000 0.1201 0.5058
F ×16 at 0.5000 0.1296 0.0186
Volume 73.5 Å³ per formula unit, formation energy -19.97 eV per formula unit

---

### H5NBrO
Space group P2_1/c (No. 14), 32 atoms in the conventional cell
Cell: a = 6.612 Å, b = 6.993 Å, c = 7.907 Å, β = 115.19 °
H ×4 at 0.1381 0.8940 0.9294
H ×4 at 0.1850 0.1214 0.0226
H ×4 at 0.9583 0.0772 0.8176
H ×4 at 0.7376 0.0886 0.5160
H ×4 at 0.6262 0.1954 0.6263
Br ×4 at 0.3323 0.3680 0.2121
N ×4 at 0.9358 0.5199 0.5518
O ×4 at 0.7689 0.1794 0.6188
Volume 82.7 Å³ per formula unit, formation energy -5.20 eV per formula unit

---

### Na7La7Th2Ti18O54
Space group Fmm2 (No. 42), 352 atoms in the conventional cell
Cell: a = 7.629 Å, b = 7.632 Å, c = 70.200 Å
Na ×4 at 0.0000 0.5000 0.4703
Na ×4 at 0.0000 0.5000 0.3614
Na ×4 at 0.5000 0.5000 0.3058
Na ×4 at 0.0000 0.5000 0.2501
Na ×4 at 0.5000 0.5000 0.1948
Na ×4 at 0.0000 0.5000 0.0849
Na ×4 at 0.5000 0.5000 0.0274
La ×4 at 0.5000 0.5000 0.4700
La ×4 at 0.0000 0.5000 0.4161
La ×4 at 0.5000 0.5000 0.3616
La ×4 at 0.0000 0.5000 0.3056
La ×4 at 0.5000 0.5000 0.2502
La ×4 at 0.0000 0.5000 0.1941
La ×4 at 0.5000 0.5000 0.1405
Th ×4 at 0.5000 0.5000 0.0848
Th ×4 at 0.0000 0.5000 0.0270
Ti ×8 at 0.2500 0.2500 0.4428
Ti ×8 at 0.2500 0.7500 0.3888
Ti ×8 at 0.2500 0.2500 0.3336
Ti ×8 at 0.2500 0.7500 0.2782
Ti ×8 at 0.2500 0.2500 0.2227
Ti ×8 at 0.2500 0.7500 0.1674
Ti ×8 at 0.2500 0.2500 0.1126
Ti ×8 at 0.2500 0.7500 0.0558
Ti ×8 at 0.2500 0.7500 0.4991
O ×8 at 0.2500 0.2500 0.4731
O ×8 at 0.5000 0.2173 0.4451
O ×8 at 0.2759 0.5000 0.4457
O ×8 at 0.2500 0.7500 0.4167
O ×8 at 0.5000 0.7154 0.3878
O ×8 at 0.7919 0.5000 0.3889
O ×8 at 0.2500 0.2500 0.3608
O ×8 at 0.5000 0.2039 0.3329
O ×8 at 0.2963 0.5000 0.3334
O ×8 at 0.2500 0.7500 0.3054
O ×8 at 0.5000 0.7050 0.2774
O ×8 at 0.7952 0.5000 0.2778
O ×8 at 0.2500 0.2500 0.2498
O ×8 at 0.0000 0.7033 0.2217
O ×8 at 0.2968 0.5000 0.2223
O ×8 at 0.2500 0.7500 0.1943
O ×8 at 0.0000 0.2106 0.1665
O ×8 at 0.7825 0.5000 0.1670
O ×8 at 0.2500 0.2500 0.1383
O ×8 at 0.0000 0.7426 0.1086
O ×8 at 0.2894 0.5000 0.1097
O ×8 at 0.2500 0.7500 0.0825
O ×8 at 0.0000 0.1862 0.0567
O ×8 at 0.8138 0.5000 0.0542
O ×8 at 0.2500 0.2500 0.0283
O ×8 at 0.0000 0.6965 0.0010
O ×8 at 0.2777 0.5000 0.0017
Volume 1022.0 Å³ per formula unit, formation energy -293.76 eV per formula unit

---

### CeSe2
Space group P1 (No. 1), 54 atoms in the conventional cell
Cell: a = 7.802 Å, b = 10.393 Å, c = 19.577 Å, α = 100.91 °, β = 95.43 °, γ = 94.64 °
Ce ×1 at 0.2552 0.3111 0.4646
Ce ×1 at 0.1759 0.1882 0.0460
Ce ×1 at 0.6410 0.6421 0.5104
Ce ×1 at 0.9123 0.8583 0.9461
Ce ×1 at 0.6305 0.3662 0.6816
Ce ×1 at 0.4476 0.0822 0.8691
Ce ×1 at 0.4913 0.6826 0.2758
Ce ×1 at 0.5855 0.9205 0.1074
Ce ×1 at 0.3367 0.6804 0.8544
Ce ×1 at 0.1888 0.6689 0.6220
Ce ×1 at 0.8369 0.2999 0.1959
Ce ×1 at 0.7610 0.2557 0.3815
Ce ×1 at 0.7009 0.0544 0.5335
Ce ×1 at 0.7442 0.4385 0.9813
Ce ×1 at 0.2371 0.8869 0.4626
Ce ×1 at 0.2908 0.5773 0.0446
Ce ×1 at 0.2587 0.0281 0.2650
Ce ×1 at 0.7847 0.8825 0.7016
Se ×1 at 0.5133 0.4683 0.3632
Se ×1 at 0.3482 0.2598 0.1906
Se ×1 at 0.5487 0.6195 0.6556
Se ×1 at 0.6406 0.8452 0.8327
Se ×1 at 0.9466 0.4671 0.5075
Se ×1 at 0.7959 0.1359 0.9755
Se ×1 at 0.9854 0.0924 0.4490
Se ×1 at 0.0226 0.4324 0.0976
Se ×1 at 0.9516 0.8447 0.5690
Se ×1 at 0.0337 0.5962 0.9282
Se ×1 at 0.1676 0.4958 0.7272
Se ×1 at 0.0441 0.0120 0.8246
Se ×1 at 0.7896 0.5065 0.3238
Se ×1 at 0.9483 0.0195 0.1079
Se ×1 at 0.3800 0.2038 0.5862
Se ×1 at 0.3659 0.3343 0.9560
Se ×1 at 0.6084 0.8214 0.4173
Se ×1 at 0.5995 0.6974 0.9871
Se ×1 at 0.6797 0.3498 0.5327
Se ×1 at 0.5327 0.1989 0.0999
Se ×1 at 0.2593 0.5974 0.4731
Se ×1 at 0.2974 0.9334 0.9723
Se ×1 at 0.5875 0.4702 0.8274
Se ×1 at 0.2394 0.8767 0.7630
Se ×1 at 0.6088 0.5194 0.1385
Se ×1 at 0.6539 0.0665 0.2522
Se ×1 at 0.4045 0.2779 0.7710
Se ×1 at 0.4714 0.8801 0.5952
Se ×1 at 0.7639 0.7293 0.1844
Se ×1 at 0.4439 0.0992 0.4056
Se ×1 at 0.9055 0.5930 0.7083
Se ×1 at 0.0939 0.2742 0.3106
Se ×1 at 0.8323 0.1622 0.6817
Se ×1 at 0.7983 0.2165 0.8691
Se ×1 at 0.1662 0.7845 0.3166
Se ×1 at 0.2925 0.7949 0.1560
Volume 85.8 Å³ per formula unit, formation energy -5.24 eV per formula unit

* * *

Crystal structure (±0.7 kcal/mol per atom)

PrCrTeO6
Space group P-31c (No. 163), 18 atoms in the conventional cell
Cell: a = 5.462 Å, c = 8.256 Å
Pr ×2; neighbours 6 O at 2.35 Å, 3 Te at 3.15 Å
Cr ×2; neighbours 6 O at 2.06 Å
Te ×2; neighbours 6 O at 1.93 Å, 3 Pr at 3.15 Å
O ×12; neighbours 1 Te at 1.93 Å, 1 Cr at 2.06 Å, 1 Pr at 2.35 Å
Volume 106.6 Å³ per formula unit, formation energy -417 kcal/mol